Lowest-energy products of mixtures of solids, 0 K (computed, from a machine-learned potential)

TiTe2 + 2 CuTe = Te + TiCu2Te3   -20 ± 30 kJ/mol
CeS2 + H2S: no products of lower energy found
10 CeSe2 + 5 GeSe = 2 Ge + Ce10Se19 + 3 GeSe2   -16 ± 150 kJ/mol
AcBr3 + PmBr3: no products of lower energy found
4 TlF + Hf = 4 Tl + HfF4   -638 ± 17 kJ/mol
5 As2O3 + 3 Y2O3 = 4 As + 6 YAsO4   -527 ± 80 kJ/mol
3 WO3 + Eu2O3 = Eu2W3O12   -171 ± 30 kJ/mol
Np2O5 + Sm2O3: no products of lower energy found

* * *

Crystal structures (±0.05 eV/atom)

Ca4Ti5Te3O18
Space group Cc (No. 9), 120 atoms in the conventional cell
Cell: a = 14.791 Å, b = 10.421 Å, c = 11.409 Å, β = 95.52 °
Ca ×4 at 0.7880 0.1428 0.6416; neighbours 7 O at 2.32–2.67 Å
Ca ×4 at 0.4525 0.8414 0.4659; neighbours 6 O at 2.22–2.73 Å
Ca ×4 at 0.2089 0.1608 0.8574; neighbours 8 O at 2.34–2.69 Å
Ca ×4 at 0.5542 0.8300 0.0366; neighbours 6 O at 2.24–2.76 Å
Ti ×4 at 0.3629 0.6604 0.1934; neighbours 4 O at 1.77–1.86 Å
Ti ×4 at 0.6652 0.7758 0.5709; neighbours 6 O at 1.78–2.18 Å
Ti ×4 at 0.3565 0.8063 0.9194; neighbours 5 O at 1.78–2.19 Å
Ti ×4 at 0.5036 0.3664 0.2517; neighbours 6 O at 1.79–2.13 Å
Ti ×4 at 0.6513 0.3486 0.8142; neighbours 5 O at 1.76–2.04 Å
Te ×4 at 0.3293 0.0043 0.1663; neighbours 3 O at 1.86–1.93 Å
Te ×4 at 0.4956 0.5308 0.5009; neighbours 2 O at 1.97–2.03 Å
Te ×4 at 0.6617 0.9966 0.8574; neighbours 2 O at 1.94–2.00 Å
O ×4 at 0.2900 0.1310 0.0587; neighbours 1 Te at 1.86 Å, 3 Ca at 2.51–2.73 Å
O ×4 at 0.4100 0.7130 0.0557; neighbours 2 Ti at 1.86–1.94 Å, 1 Ca at 2.48 Å
O ×4 at 0.3921 0.7374 0.7885; neighbours 2 Ti at 1.78–2.05 Å, 1 Ca at 2.38 Å
O ×4 at 0.0987 0.9974 0.7739; neighbours 2 Ti at 1.78–2.00 Å, 1 Ca at 2.48 Å
O ×4 at 0.5709 0.6761 0.4429; neighbours 2 Ti at 1.99–2.18 Å, 1 Te at 2.03 Å, 1 Ca at 2.49 Å
O ×4 at 0.9144 0.9882 0.7331; neighbours 2 Ti at 1.77–2.01 Å, 1 Ca at 2.61 Å
O ×4 at 0.4206 0.0548 0.4723; neighbours 1 Ti at 1.80 Å, 2 Ca at 2.28–2.37 Å
O ×4 at 0.4331 0.3334 0.0830; neighbours 1 Te at 1.97 Å, 1 Ti at 2.13 Å, 2 Ca at 2.29–2.32 Å
O ×4 at 0.5522 0.6817 0.8948; neighbours 1 Ti at 1.79 Å, 2 Ca at 2.24–2.41 Å
O ×4 at 0.7450 0.8944 0.6529; neighbours 2 Ti at 1.85–1.89 Å, 1 Ca at 2.67 Å
O ×4 at 0.3642 0.7792 0.3078; neighbours 1 Ti at 1.80 Å, 2 Ca at 2.22–2.50 Å
O ×4 at 0.2733 0.0640 0.3022; neighbours 1 Te at 1.93 Å, 2 Ti at 2.04–2.19 Å, 1 Ca at 2.63 Å
O ×4 at 0.2403 0.8795 0.1364; neighbours 1 Te at 1.86 Å, 1 Ti at 2.06 Å, 1 Ca at 2.64 Å
O ×4 at 0.6382 0.7728 0.2063; neighbours 1 Ti at 1.76 Å, 2 Ca at 2.28–2.56 Å
O ×4 at 0.6034 0.9216 0.4895; neighbours 1 Ti at 1.96 Å, 1 Te at 2.00 Å, 2 Ca at 2.37–2.76 Å
O ×4 at 0.7347 0.7383 0.4352; neighbours 3 Ti at 1.89–1.98 Å
O ×4 at 0.5905 0.7446 0.6806; neighbours 2 Ti at 1.78–1.96 Å, 1 Ca at 2.69 Å
O ×4 at 0.6986 0.8538 0.9606; neighbours 1 Te at 1.94 Å, 3 Ca at 2.34–2.39 Å
Volume 437.6 Å³ per formula unit, formation energy −2.683 eV/atom

HfC
Space group F-43m (No. 216), 8 atoms in the conventional cell
Cell: a = 5.022 Å
Hf ×4 at 0.0000 0.5000 0.0000; neighbours 4 C at 2.17 Å, 12 Hf at 3.55 Å
C ×4 at 0.7500 0.7500 0.2500; neighbours 4 Hf at 2.17 Å
Volume 31.7 Å³ per formula unit, formation energy −0.375 eV/atom

Tb2HgIn
Space group Fm-3m (No. 225), 16 atoms in the conventional cell
Cell: a = 7.418 Å
Tb ×8 at 0.2500 0.2500 0.7500; neighbours 4 Hg at 3.21 Å, 4 In at 3.21 Å, 6 Tb at 3.71 Å
In ×4 at 0.0000 0.0000 0.5000; neighbours 8 Tb at 3.21 Å
Hg ×4 at 0.0000 0.5000 0.5000; neighbours 8 Tb at 3.21 Å
Volume 102.1 Å³ per formula unit, formation energy −0.615 eV/atom

HgC4NBr3
Space group P2_1 (No. 4), 36 atoms in the conventional cell
Cell: a = 7.896 Å, b = 13.355 Å, c = 8.236 Å, β = 95.20 °
Hg ×2 at 0.4973 0.4385 0.7029; neighbours 4 Br at 2.50–3.17 Å
Hg ×2 at 0.9941 0.4899 0.7665; neighbours 4 Br at 2.46–3.12 Å, 1 N at 2.55 Å
C ×2 at 0.0159 0.7507 0.3885; neighbours 2 C at 1.25–1.29 Å
C ×2 at 0.0138 0.7956 0.5221; neighbours 1 C at 1.25 Å, 1 Br at 1.76 Å
C ×2 at 0.0075 0.6681 0.1009; neighbours 1 N at 1.18 Å, 1 C at 1.33 Å
C ×2 at 0.0233 0.7057 0.2510; neighbours 2 C at 1.29–1.33 Å
C ×2 at 0.4177 0.2323 0.2392; neighbours 1 N at 1.28 Å, 1 C at 1.30 Å
C ×2 at 0.4714 0.3142 0.5069; neighbours 1 N at 1.19 Å
C ×2 at 0.4660 0.1915 0.1074; neighbours 2 C at 1.25–1.30 Å
C ×2 at 0.4923 0.1497 0.9767; neighbours 1 C at 1.25 Å, 1 Br at 1.77 Å
Br ×2 at 0.2869 0.5609 0.5634; neighbours 2 Hg at 2.53–3.12 Å
Br ×2 at 0.4515 0.6072 0.2143; neighbours 1 C at 1.77 Å
Br ×2 at 0.7008 0.4021 0.9457; neighbours 2 Hg at 2.50–3.09 Å
Br ×2 at 0.7864 0.5436 0.5426; neighbours 2 Hg at 2.46–3.08 Å
Br ×2 at 0.0182 0.3452 0.2846; neighbours 1 C at 1.76 Å
Br ×2 at 0.2125 0.4004 0.9435; neighbours 2 Hg at 2.46–3.17 Å
N ×2 at 0.9955 0.6347 0.9680; neighbours 1 C at 1.18 Å, 1 Hg at 2.55 Å
N ×2 at 0.4535 0.2753 0.3770; neighbours 2 C at 1.19–1.28 Å
Volume 216.2 Å³ per formula unit, formation energy 0.656 eV/atom

Mg3Zn
Space group P-6m2 (No. 187), 4 atoms in the conventional cell
Cell: a = 3.146 Å, c = 9.609 Å
Mg ×1 at 0.3333 0.6667 0.5000; neighbours 12 Mg at 3.15–3.18 Å
Mg ×2 at 0.0000 0.0000 0.2285; neighbours 3 Zn at 2.85 Å, 9 Mg at 3.15–3.18 Å
Zn ×1 at 0.3333 0.6667 0.0000; neighbours 6 Mg at 2.85 Å
Volume 82.4 Å³ per formula unit, formation energy 0.012 eV/atom

PrSiGe
Space group Imma (No. 74), 12 atoms in the conventional cell
Cell: a = 4.112 Å, b = 4.143 Å, c = 14.919 Å
Pr ×4 at 0.5000 0.7500 0.6282; neighbours 6 Ge at 3.16–3.33 Å, 6 Si at 3.16–3.17 Å, 8 Pr at 4.11–4.35 Å
Si ×4 at 0.0000 0.2500 0.7119; neighbours 2 Si at 2.35 Å, 1 Ge at 2.45 Å, 6 Pr at 3.16–3.17 Å
Ge ×4 at 0.0000 0.2500 0.5474; neighbours 1 Si at 2.45 Å, 2 Ge at 2.51 Å, 6 Pr at 3.16–3.33 Å
Volume 63.5 Å³ per formula unit, formation energy −0.684 eV/atom

* * *

Lowest-energy products of mixtures of solids, 0 K

3 TiTe2 + 4 Gd = 3 Ti + 2 Gd2Te3   -9.18 ± 0.5 eV
2 SnCl2 + MoCl6 = MoCl2 + 2 SnCl4   -2.23 ± 0.09 eV
IrF4 + SiF4: no products of lower energy found
Ir2S3 + PdS2 = 2 IrS2 + PdS   -0.40 ± 0.18 eV
As2O3 + 7 CuO = 2 Cu2O + Cu3As2O8   -1.39 ± 0.3 eV
MnS + FeS: no products of lower energy found

* * *

Crystal structures (±0.03 eV/atom)

### Co3Ti2Te3O16
Space group Cm (No. 8), 48 atoms in the conventional cell
Cell: a = 10.626 Å, b = 5.954 Å, c = 9.133 Å, β = 91.46 °
Ti ×2; neighbours 6 O at 1.71–2.37 Å
Ti ×2; neighbours 6 O at 1.70–2.69 Å
Co ×2; neighbours 6 O at 2.04–2.17 Å
Co ×4; neighbours 6 O at 2.02–2.23 Å
Te ×4; neighbours 6 O at 1.87–1.99 Å
Te ×2; neighbours 6 O at 1.88–1.97 Å
O ×4; neighbours 1 Ti at 1.90 Å, 1 Te at 1.97 Å, 1 Co at 2.13 Å
O ×2; neighbours 2 Te at 1.99 Å, 1 Ti at 2.37 Å
O ×2; neighbours 2 Te at 1.98 Å, 1 Co at 2.15 Å
O ×2; neighbours 2 Te at 1.97 Å, 1 Co at 2.17 Å
O ×2; neighbours 1 Te at 1.88 Å, 2 Co at 2.03 Å
O ×4; neighbours 1 Te at 1.87 Å, 1 Co at 2.07 Å, 1 Ti at 2.15 Å
O ×2; neighbours 2 Te at 1.96 Å, 1 Ti at 2.69 Å
O ×2; neighbours 1 Ti at 1.71 Å, 2 Co at 2.06 Å
O ×4; neighbours 1 Ti at 1.94 Å, 1 Te at 1.95 Å, 1 Co at 2.23 Å
O ×2; neighbours 1 Te at 1.90 Å, 2 Co at 2.02 Å
O ×4; neighbours 1 Te at 1.88 Å, 1 Co at 2.04 Å, 1 Ti at 2.07 Å
O ×2; neighbours 1 Ti at 1.70 Å, 2 Co at 2.11 Å
Volume 288.8 Å³ per formula unit, formation energy −1.589 eV/atom

### Co3Ti3Te2O16
Space group Cm (No. 8), 48 atoms in the conventional cell
Cell: a = 10.073 Å, b = 5.848 Å, c = 9.018 Å, β = 90.13 °
Ti ×4; neighbours 6 O at 1.87–2.03 Å, 1 Ti at 2.90 Å
Ti ×2; neighbours 6 O at 1.83–2.06 Å
Co ×2; neighbours 6 O at 2.00–2.13 Å
Co ×4; neighbours 6 O at 1.87–2.01 Å
Te ×2; neighbours 6 O at 1.90–1.98 Å
Te ×2; neighbours 6 O at 1.88–1.96 Å
O ×4; neighbours 1 Te at 1.92 Å, 1 Ti at 1.96 Å, 1 Co at 2.01 Å
O ×2; neighbours 1 Te at 1.98 Å, 2 Ti at 2.01 Å
O ×2; neighbours 2 Ti at 1.89 Å, 1 Co at 2.02 Å
O ×2; neighbours 2 Ti at 1.87 Å, 1 Co at 2.00 Å
O ×2; neighbours 1 Ti at 1.83 Å, 2 Co at 1.96 Å
O ×4; neighbours 1 Te at 1.93 Å, 1 Ti at 1.96 Å, 1 Co at 2.13 Å
O ×2; neighbours 1 Te at 1.92 Å, 2 Ti at 2.03 Å
O ×2; neighbours 1 Te at 1.90 Å, 2 Co at 1.97 Å
O ×4; neighbours 1 Co at 1.91 Å, 1 Te at 1.96 Å, 1 Ti at 2.06 Å
O ×2; neighbours 2 Co at 1.87 Å, 1 Ti at 1.98 Å
O ×4; neighbours 1 Te at 1.88 Å, 1 Ti at 1.98 Å, 1 Co at 2.05 Å
O ×2; neighbours 2 Co at 1.90 Å, 1 Te at 1.96 Å
Volume 265.6 Å³ per formula unit, formation energy −1.874 eV/atom

* * *

Li2TiTe3O12 polymorphs (±12 kJ/mol)

a) P2, 204.1 Å³ per formula unit, energy above the lowest 0.0 kJ/mol; a = 6.943 Å, b = 8.359 Å, c = 7.050 Å, β = 93.7 °
   Li: 5 to 6 O at 1.86–2.43 Å
   Ti: 6 O at 1.93–2.01 Å
   Te: 6 O at 1.86–2.00 Å
   O: 1 to 2 Te at 1.86–2.00 Å, 0 to 2 Li at 1.86–2.43 Å, 0 to 1 Ti at 1.93–2.01 Å

b) P2, 205.7 Å³ per formula unit, energy above the lowest 30.8 kJ/mol; a = 4.860 Å, b = 8.307 Å, c = 5.097 Å, β = 91.0 °
   Li: 4 to 6 O at 1.86–2.26 Å
   Ti: 6 O at 1.91–2.02 Å
   Te: 6 O at 1.87–2.00 Å
   O: 1 to 2 Te at 1.87–2.00 Å, 0 to 1 Ti at 1.91–2.02 Å, 0 to 2 Li at 1.86–2.26 Å

* * *

VTeO4 polymorphs (±0.9 kcal/mol)

1) P2_1/c, 75.8 Å³ per formula unit, energy above the lowest 0.0 kcal/mol
   V: 6 O at 1.68–2.05 Å, 1 V at 2.85 Å
   Te: 3 O at 1.88–1.91 Å
   O: 1 Te at 1.91 Å, 1 V at 1.92 Å
   O: 1 Te at 1.88 Å, 1 V at 1.94 Å
   O: 1 Te at 1.91 Å, 2 V at 2.05 Å
   O: 2 V at 1.68–2.05 Å

2) P2_1/c, 78.7 Å³ per formula unit, energy above the lowest 0.8 kcal/mol
   V: 6 O at 1.62–2.69 Å
   Te: 4 O at 1.84–2.18 Å
   O: 2 Te at 1.94–2.18 Å, 1 V at 1.98 Å
   O: 1 Te at 1.84 Å, 1 V at 1.94 Å
   O: 2 V at 1.62–2.69 Å
   O: 2 V at 1.95–1.99 Å, 1 Te at 2.02 Å